Crystal structures of TiCu2Sn (calculated, ±3 kJ/mol)

1) P4/mmm, 63.5 Å³ per formula unit, relative energy 43.0 kJ/mol
   Ti: 8 Cu at 2.69 Å, 2 Sn at 2.87 Å, 4 Ti at 3.33 Å
   Cu: 2 Cu at 2.60–3.15 Å, 4 Ti at 2.69 Å, 4 Sn at 2.83 Å
   Sn: 8 Cu at 2.83 Å, 2 Ti at 2.87 Å, 4 Sn at 3.33 Å
2) Fm-3m, 60.1 Å³ per formula unit, relative energy 0.0 kJ/mol
   Ti: 8 Cu at 2.69 Å, 6 Sn at 3.11 Å
   Cu: 4 Sn at 2.69 Å, 4 Ti at 2.69 Å, 6 Cu at 3.11 Å
   Sn: 8 Cu at 2.69 Å, 6 Ti at 3.11 Å

* * *

Relaxed crystal structure (±5 kJ/mol per atom)

### Ti3CuSn
Space group P-6m2 (No. 187), 5 atoms in the conventional cell
Cell: a = 4.648 Å, c = 5.180 Å
Ti ×2; neighbours 5 Ti at 2.43–2.95 Å, 3 Sn at 2.95 Å, 3 Cu at 3.01 Å
Ti ×1; neighbours 2 Cu at 2.59 Å, 3 Sn at 2.68 Å, 6 Ti at 2.95 Å
Cu ×1; neighbours 8 Ti at 2.59–3.01 Å
Sn ×1; neighbours 9 Ti at 2.68–2.95 Å
Volume 96.9 Å³ per formula unit, formation energy 116 kJ/mol